Relaxed crystal structure (calculated, ±0.03 eV/atom)

Mg14YBiO16
Space group P1 (No. 1), 32 atoms in the conventional cell
Cell: a = 4.111 Å, b = 8.258 Å, c = 10.551 Å, α = 89.42 °, β = 87.92 °, γ = 89.90 °
Y ×1 at 0.0214 0.0106 0.9783; neighbours 5 O at 2.13–2.44 Å
Mg ×1 at 0.9947 0.9992 0.4675; neighbours 5 O at 1.95–2.07 Å
Mg ×1 at 0.9952 0.5026 0.4819; neighbours 6 O at 1.98–2.14 Å
Mg ×1 at 0.5184 0.2608 0.0921; neighbours 5 O at 2.00–2.13 Å
Mg ×1 at 0.5182 0.7398 0.0784; neighbours 5 O at 1.98–2.26 Å
Mg ×1 at 0.4910 0.2482 0.4841; neighbours 6 O at 2.06–2.13 Å
Mg ×1 at 0.4941 0.7515 0.4824; neighbours 6 O at 2.04–2.20 Å
Mg ×1 at 0.5109 0.0011 0.2681; neighbours 6 O at 2.03–2.36 Å
Mg ×1 at 0.5178 0.5038 0.2788; neighbours 6 O at 2.06–2.17 Å
Mg ×1 at 0.4781 0.9971 0.6893; neighbours 5 O at 2.04–2.17 Å
Mg ×1 at 0.4763 0.4971 0.6779; neighbours 5 O at 2.04–2.09 Å
Mg ×1 at 0.0110 0.2568 0.2797; neighbours 6 O at 2.05–2.20 Å
Mg ×1 at 0.0102 0.7506 0.2645; neighbours 6 O at 2.06–2.38 Å
Mg ×1 at 0.9676 0.2489 0.6872; neighbours 5 O at 2.06–2.19 Å
Mg ×1 at 0.9789 0.7468 0.6865; neighbours 5 O at 2.04–2.16 Å
Bi ×1 at 0.9557 0.4487 0.9367; neighbours 3 O at 2.21–2.73 Å
O ×1 at 0.0096 0.0027 0.2823; neighbours 5 Mg at 1.95–2.10 Å
O ×1 at 0.0161 0.5043 0.2942; neighbours 5 Mg at 1.98–2.06 Å
O ×1 at 0.9776 0.9949 0.7488; neighbours 4 Mg at 2.13–2.19 Å, 1 Y at 2.44 Å
O ×1 at 0.9763 0.5001 0.6810; neighbours 5 Mg at 2.04–2.10 Å, 1 Bi at 2.73 Å
O ×1 at 0.5114 0.2493 0.2819; neighbours 6 Mg at 2.00–2.13 Å
O ×1 at 0.5098 0.7553 0.2735; neighbours 6 Mg at 2.03–2.20 Å
O ×1 at 0.4683 0.2442 0.6827; neighbours 5 Mg at 2.04–2.09 Å
O ×1 at 0.4787 0.7490 0.6912; neighbours 5 Mg at 2.05–2.20 Å
O ×1 at 0.5210 0.0121 0.0524; neighbours 3 Mg at 2.10–2.28 Å, 2 Y at 2.17–2.22 Å
O ×1 at 0.5629 0.5013 0.0795; neighbours 3 Mg at 1.98–2.10 Å, 1 Bi at 2.21 Å
O ×1 at 0.4926 0.9982 0.4919; neighbours 6 Mg at 2.04–2.36 Å
O ×1 at 0.4950 0.5016 0.4843; neighbours 6 Mg at 2.04–2.17 Å
O ×1 at 0.0350 0.2465 0.0813; neighbours 3 Mg at 2.00–2.13 Å, 1 Y at 2.24 Å, 1 Bi at 2.28 Å
O ×1 at 0.0221 0.7758 0.0634; neighbours 3 Mg at 2.07–2.13 Å, 1 Y at 2.13 Å
O ×1 at 0.9906 0.2434 0.4880; neighbours 6 Mg at 2.03–2.20 Å
O ×1 at 0.9935 0.7575 0.4903; neighbours 6 Mg at 2.01–2.38 Å
Volume 358.0 Å³ per formula unit, formation energy −2.851 eV/atom